Crystal structures (calculated, ±5 kJ/mol per atom)

### HoHg2
Space group I4/mmm (No. 139), 6 atoms in the conventional cell
Cell: a = 3.511 Å, c = 11.103 Å
Ho ×2; neighbours 10 Hg at 3.13–3.65 Å, 4 Ho at 3.51 Å
Hg ×4; neighbours 4 Hg at 3.04 Å, 5 Ho at 3.13–3.65 Å
Volume 68.4 Å³ per formula unit, formation energy -144 kJ/mol

---

### Ca2Mo3O8
Space group P6_3mc (No. 186), 26 atoms in the conventional cell
Cell: a = 5.848 Å, c = 11.511 Å
Ca ×2; neighbours 6 O at 2.30–2.46 Å
Ca ×2; neighbours 4 O at 2.10–2.14 Å
Mo ×6; neighbours 6 O at 1.99–2.11 Å, 2 Mo at 2.65 Å
O ×6; neighbours 2 Mo at 2.00 Å, 1 Ca at 2.30 Å
O ×6; neighbours 2 Mo at 1.99 Å, 2 Ca at 2.10–2.46 Å
O ×2; neighbours 3 Mo at 2.11 Å
O ×2; neighbours 3 Mo at 2.08 Å, 1 Ca at 2.14 Å
Volume 170.5 Å³ per formula unit, formation energy -3009 kJ/mol
Same arrangement of atoms: Cd2Mo3O8, Ca2W3O8

---

### MgCe2
Space group C2/m (No. 12), 12 atoms in the conventional cell
Cell: a = 11.871 Å, b = 3.397 Å, c = 9.427 Å, β = 115.99 °
Ce ×4; neighbours 11 Ce at 3.27–4.90 Å, 3 Mg at 3.43–3.61 Å
Ce ×2; neighbours 8 Ce at 3.27–4.71 Å, 6 Mg at 3.39–3.55 Å
Ce ×2; neighbours 14 Ce at 3.40–4.90 Å, 4 Mg at 3.45 Å
Mg ×4; neighbours 4 Mg at 3.17–3.40 Å, 8 Ce at 3.39–3.61 Å
Volume 85.4 Å³ per formula unit, formation energy -8 kJ/mol

---

### KNb2O5
Space group P1 (No. 1), 48 atoms in the conventional cell
Cell: a = 4.008 Å, b = 12.697 Å, c = 12.779 Å, α = 89.70 °, β = 88.91 °, γ = 89.45 °
K ×1; neighbours 12 O at 2.71–3.22 Å
K ×1; neighbours 13 O at 2.75–3.53 Å
K ×1; neighbours 12 O at 2.81–3.42 Å
K ×1; neighbours 12 O at 2.77–2.97 Å
K ×1; neighbours 12 O at 2.76–3.47 Å
K ×1; neighbours 13 O at 2.78–3.50 Å
Nb ×1; neighbours 6 O at 1.84–2.12 Å, 1 Nb at 2.90 Å
Nb ×1; neighbours 6 O at 1.97–2.10 Å, 1 Nb at 2.58 Å
Nb ×1; neighbours 6 O at 2.10–2.21 Å, 3 Nb at 2.58–2.90 Å
Nb ×1; neighbours 6 O at 1.83–2.17 Å
Nb ×1; neighbours 6 O at 1.96–2.09 Å, 1 Nb at 2.60 Å
Nb ×1; neighbours 6 O at 2.03–2.20 Å, 1 Nb at 2.54 Å
Nb ×1; neighbours 6 O at 1.94–2.11 Å, 1 Nb at 2.54 Å
Nb ×1; neighbours 6 O at 1.81–2.15 Å
Nb ×1; neighbours 6 O at 1.84–2.18 Å
Nb ×1; neighbours 6 O at 1.81–2.20 Å
Nb ×1; neighbours 6 O at 1.83–2.24 Å
Nb ×1; neighbours 6 O at 1.83–2.19 Å
O ×1; neighbours 3 Nb at 1.95–2.20 Å, 2 K at 3.03–3.11 Å
O ×1; neighbours 3 Nb at 1.99–2.15 Å, 2 K at 3.04–3.13 Å
O ×1; neighbours 2 Nb at 1.85–2.13 Å, 4 K at 2.86–3.17 Å
O ×1; neighbours 3 Nb at 1.97–2.21 Å, 2 K at 2.95–3.23 Å
O ×1; neighbours 2 Nb at 1.83–2.10 Å, 2 K at 2.85–2.87 Å
O ×1; neighbours 3 Nb at 2.03–2.14 Å, 2 K at 3.09–3.16 Å
O ×1; neighbours 3 Nb at 2.06–2.10 Å, 2 K at 2.81–2.83 Å
O ×1; neighbours 3 Nb at 1.97–2.16 Å, 2 K at 3.06–3.22 Å
O ×1; neighbours 3 Nb at 1.97–2.21 Å, 2 K at 2.91–2.97 Å
O ×1; neighbours 3 Nb at 2.05–2.17 Å, 2 K at 2.92–3.11 Å
O ×1; neighbours 3 Nb at 2.06–2.20 Å, 2 K at 3.09–3.42 Å
O ×1; neighbours 2 Nb at 1.94–1.96 Å, 3 K at 2.79–3.53 Å
O ×1; neighbours 3 Nb at 1.99–2.04 Å, 2 K at 2.90–3.43 Å
O ×1; neighbours 2 Nb at 1.91–2.03 Å, 4 K at 2.77–3.23 Å
O ×1; neighbours 3 Nb at 2.03–2.15 Å, 2 K at 3.08–3.28 Å
O ×1; neighbours 3 Nb at 1.96–2.15 Å, 2 K at 3.09–3.24 Å
O ×1; neighbours 2 Nb at 1.81–2.14 Å, 2 K at 2.84–2.91 Å
O ×1; neighbours 2 Nb at 1.94 Å, 2 K at 2.81–2.86 Å
O ×1; neighbours 2 Nb at 1.84–2.18 Å, 3 K at 2.82–3.32 Å
O ×1; neighbours 2 Nb at 1.88–2.10 Å, 4 K at 2.81–3.20 Å
O ×1; neighbours 2 Nb at 1.85–2.05 Å, 2 K at 2.76–2.87 Å
O ×1; neighbours 2 Nb at 1.86–2.10 Å, 2 K at 2.78–2.97 Å
O ×1; neighbours 2 Nb at 1.81–2.20 Å, 3 K at 2.81–3.47 Å
O ×1; neighbours 2 Nb at 1.83–2.19 Å, 3 K at 2.71–3.48 Å
O ×1; neighbours 2 Nb at 1.95 Å, 2 K at 2.80–2.97 Å
O ×1; neighbours 2 Nb at 1.88–1.99 Å, 2 K at 2.82–2.89 Å
O ×1; neighbours 2 Nb at 1.85–2.24 Å, 4 K at 2.75–3.15 Å
O ×1; neighbours 2 Nb at 1.83–2.19 Å, 3 K at 2.79–3.14 Å
O ×1; neighbours 2 Nb at 1.93–1.99 Å, 3 K at 2.71–3.50 Å
O ×1; neighbours 2 Nb at 1.84–2.10 Å, 2 K at 2.75–2.79 Å
Volume 108.4 Å³ per formula unit, formation energy -2074 kJ/mol

---

### CaVSi4O10
Space group P4/ncc (No. 130), 64 atoms in the conventional cell
Cell: a = 7.397 Å, c = 15.106 Å
Ca ×4; neighbours 8 O at 2.35–2.70 Å
V ×4; neighbours 4 O at 2.02 Å
Si ×16; neighbours 4 O at 1.59–1.63 Å
O ×16; neighbours 1 Si at 1.59 Å, 1 V at 2.02 Å, 1 Ca at 2.35 Å
O ×16; neighbours 2 Si at 1.62 Å, 1 Ca at 2.70 Å
O ×8; neighbours 2 Si at 1.61 Å
Volume 206.6 Å³ per formula unit, formation energy -4742 kJ/mol
Same arrangement of atoms: CaWSi4O10, MgNiSi4O10, MgCuSi4O10, CaFeSi4O10

---

### La3SbO3
Space group C2/m (No. 12), 28 atoms in the conventional cell
Cell: a = 13.821 Å, b = 4.093 Å, c = 12.308 Å, β = 118.61 °
La ×4; neighbours 4 O at 2.39–2.71 Å, 4 Sb at 3.54–3.56 Å
La ×4; neighbours 4 O at 2.34–2.57 Å, 2 Sb at 3.33 Å
La ×4; neighbours 4 O at 2.32–2.46 Å, 2 Sb at 3.40 Å
Sb ×4; neighbours 8 La at 3.33–3.56 Å
O ×4; neighbours 4 La at 2.32–2.39 Å
O ×4; neighbours 4 La at 2.34–2.71 Å
O ×4; neighbours 4 La at 2.40–2.57 Å
Volume 152.8 Å³ per formula unit, formation energy -2077 kJ/mol

---

### LaMnO3
Space group Pnma (No. 62), 20 atoms in the conventional cell
Cell: a = 5.758 Å, b = 7.654 Å, c = 5.511 Å
La ×4; neighbours 10 O at 2.42–3.31 Å
Mn ×4; neighbours 6 O at 1.91–2.18 Å
O ×4; neighbours 2 Mn at 1.96 Å, 4 La at 2.42–3.31 Å
O ×8; neighbours 2 Mn at 1.91–2.18 Å, 3 La at 2.45–2.68 Å
Volume 60.7 Å³ per formula unit, formation energy -1449 kJ/mol

---

### TlErW2O8
Space group C2/c (No. 15), 48 atoms in the conventional cell
Cell: a = 10.607 Å, b = 10.378 Å, c = 7.471 Å, β = 130.49 °
Er ×4; neighbours 8 O at 2.26–2.68 Å
Tl ×4; neighbours 10 O at 2.75–3.13 Å
W ×8; neighbours 6 O at 1.78–2.25 Å
O ×8; neighbours 2 W at 1.79–2.25 Å, 2 Tl at 2.75–2.86 Å
O ×8; neighbours 1 W at 1.82 Å, 2 Er at 2.32–2.68 Å, 1 Tl at 3.13 Å
O ×8; neighbours 2 W at 1.96–2.10 Å, 1 Er at 2.26 Å, 1 Tl at 2.97 Å
O ×8; neighbours 1 W at 1.78 Å, 1 Er at 2.27 Å, 1 Tl at 2.93 Å
Volume 156.4 Å³ per formula unit, formation energy -2930 kJ/mol

---

Crystal structures (±0.03 eV per atom)

Ba2P7Br
Space group P2_1/m (No. 11), 20 atoms in the conventional cell
Cell: a = 6.272 Å, b = 6.806 Å, c = 11.803 Å, β = 95.81 °
Ba ×2 at 0.7127 0.7500 0.0458; neighbours 4 Br at 3.31–3.69 Å, 7 P at 3.33–3.44 Å
Ba ×2 at 0.9330 0.7500 0.6478; neighbours 10 P at 3.29–3.81 Å, 1 Br at 3.31 Å
P ×2 at 0.5081 0.7500 0.4504; neighbours 3 P at 2.15–2.23 Å, 1 Ba at 3.36 Å
P ×2 at 0.1661 0.7500 0.2228; neighbours 3 P at 2.17 Å, 3 Ba at 3.35–3.81 Å
P ×2 at 0.1665 0.7500 0.4076; neighbours 2 P at 2.15–2.18 Å, 3 Ba at 3.32–3.51 Å
P ×4 at 0.3740 0.5032 0.1958; neighbours 2 P at 2.14–2.17 Å, 3 Ba at 3.29–3.35 Å
P ×4 at 0.6434 0.5781 0.3138; neighbours 3 P at 2.14–2.34 Å, 2 Ba at 3.44–3.47 Å
Br ×2 at 0.1539 0.7500 0.9145; neighbours 5 Ba at 3.31–3.69 Å
Volume 250.6 Å³ per formula unit, formation energy -9.20 eV per formula unit

Li3MnVP3O12
Space group P1 (No. 1), 80 atoms in the conventional cell
Cell: a = 9.579 Å, b = 9.691 Å, c = 9.699 Å, α = 84.84 °, β = 86.97 °, γ = 87.55 °
Li: neighbours 3 to 5 O at 1.84–2.37 Å
Mn: neighbours 6 O at 1.85–2.35 Å, 0 to 1 V at 2.83 Å
V: neighbours 6 O at 1.90–2.08 Å, 0 to 2 V at 2.85 Å, 0 to 1 Mn at 2.83 Å
P: neighbours 4 O at 1.50–1.60 Å
O: neighbours 1 P at 1.50–1.60 Å, 0 to 2 Mn at 1.85–2.35 Å, 0 to 3 Li at 1.84–2.37 Å, 0 to 2 V at 1.90–2.08 Å
Volume 223.7 Å³ per formula unit, formation energy -50.57 eV per formula unit

HgF2
Space group P4_2/mnm (No. 136), 6 atoms in the conventional cell
Cell: a = 4.921 Å, c = 4.059 Å
Hg ×2 at 0.0000 0.0000 0.0000; neighbours 6 F at 2.05–2.48 Å
F ×4 at 0.2949 0.2949 0.0000; neighbours 3 Hg at 2.05–2.48 Å
Volume 49.1 Å³ per formula unit, formation energy -4.47 eV per formula unit